# Relaxed crystal structures (computed, ±0.05 eV per atom)

FeGe
Space group P2_13 (No. 198), 8 atoms in the conventional cell
Cell: a = 4.657 Å
Fe ×4; neighbours 7 Ge at 2.36–2.62 Å, 6 Fe at 2.85 Å
Ge ×4; neighbours 7 Fe at 2.36–2.62 Å
Volume 25.2 Å³ per formula unit, formation energy -0.12 eV per formula unit

---

Mg14NbB
Space group P-6m2 (No. 187), 16 atoms in the conventional cell
Cell: a = 6.212 Å, c = 9.791 Å
Mg ×3; neighbours 10 Mg at 3.01–3.19 Å, 2 Nb at 3.11 Å
Mg ×3; neighbours 10 Mg at 3.00–3.16 Å
Mg ×6; neighbours 10 Mg at 2.90–3.31 Å, 1 Nb at 3.05 Å
Mg ×2; neighbours 12 Mg at 3.01–3.11 Å
Nb ×1; neighbours 12 Mg at 3.05–3.11 Å
B ×1
Volume 327.2 Å³ per formula unit, formation energy 3.64 eV per formula unit

---

ReC5IO5
Space group Cmcm (No. 63), 48 atoms in the conventional cell
Cell: a = 7.505 Å, b = 10.894 Å, c = 10.541 Å
Re ×4; neighbours 5 C at 1.94–2.01 Å, 1 I at 2.81 Å
C ×16; neighbours 1 O at 1.13 Å, 1 Re at 2.01 Å
C ×4; neighbours 1 O at 1.15 Å, 1 Re at 1.94 Å
I ×4; neighbours 1 Re at 2.81 Å
O ×16; neighbours 1 C at 1.13 Å
O ×4; neighbours 1 C at 1.15 Å
Volume 215.4 Å³ per formula unit, formation energy -9.44 eV per formula unit

---

CaHgPb
Space group P6_3mc (No. 186), 6 atoms in the conventional cell
Cell: a = 4.856 Å, c = 7.850 Å
Ca ×2; neighbours 6 Hg at 3.15–3.74 Å, 6 Pb at 3.26–3.60 Å, 2 Ca at 3.93 Å
Hg ×2; neighbours 4 Pb at 2.92–3.11 Å, 6 Ca at 3.15–3.74 Å
Pb ×2; neighbours 4 Hg at 2.92–3.11 Å, 6 Ca at 3.26–3.60 Å
Volume 80.2 Å³ per formula unit, formation energy -1.55 eV per formula unit

---

MgYbRh2
Space group Fm-3m (No. 225), 16 atoms in the conventional cell
Cell: a = 6.431 Å
Yb ×4; neighbours 8 Rh at 2.78 Å, 6 Mg at 3.22 Å, 12 Yb at 4.55 Å
Mg ×4; neighbours 8 Rh at 2.78 Å, 6 Yb at 3.22 Å
Rh ×8; neighbours 4 Mg at 2.78 Å, 4 Yb at 2.78 Å, 6 Rh at 3.22 Å
Volume 66.5 Å³ per formula unit, formation energy -2.24 eV per formula unit

---

MgY
Space group Pm-3m (No. 221), 2 atoms in the conventional cell
Cell: a = 3.788 Å
Y ×1; neighbours 8 Mg at 3.28 Å, 6 Y at 3.79 Å
Mg ×1; neighbours 8 Y at 3.28 Å
Volume 54.3 Å³ per formula unit, formation energy -0.26 eV per formula unit

---

Ca4RuN4
Space group Pnma (No. 62), 36 atoms in the conventional cell
Cell: a = 11.426 Å, b = 3.477 Å, c = 15.140 Å
Ca ×4; neighbours 5 N at 2.32–2.64 Å
Ca ×4; neighbours 9 N at 2.31–2.70 Å
Ca ×4; neighbours 2 N at 2.49–2.54 Å
Ca ×4; neighbours 5 N at 2.45–2.74 Å
Ru ×4; neighbours 1 N at 1.87 Å
N ×4; neighbours 1 N at 1.33 Å, 5 Ca at 2.32–2.52 Å
N ×4; neighbours 1 N at 1.38 Å, 6 Ca at 2.49–2.70 Å
N ×4; neighbours 1 N at 1.38 Å, 5 Ca at 2.31–2.42 Å
N ×4; neighbours 1 N at 1.33 Å, 1 Ru at 1.87 Å, 5 Ca at 2.54–2.74 Å
Volume 150.4 Å³ per formula unit, formation energy -1.85 eV per formula unit

---

Mg2Ti
Space group P-62m (No. 189), 6 atoms in the conventional cell
Cell: a = 5.328 Å, c = 5.012 Å
Mg ×3; neighbours 8 Mg at 3.03–3.17 Å, 4 Ti at 3.06 Å
Mg ×1; neighbours 6 Ti at 3.08 Å, 6 Mg at 3.10 Å
Ti ×2; neighbours 9 Mg at 3.06–3.08 Å, 3 Ti at 3.08 Å
Volume 61.6 Å³ per formula unit, formation energy 0.68 eV per formula unit